# Lowest-energy products of mixtures of solids, 0 K (calculated)

RuF4 + CeF3 = CeF4 + RuF3
Formation energies (eV): RuF4 -8.23; CeF3 -17.72; CeF4 -19.74; RuF3 -6.59.
ΔE = 1×(-19.74) + 1×(-6.59) − 1×(-8.23) − 1×(-17.72) = -0.38 ± 0.07 eV

SnBr4 + MgBr2: no products of lower energy found

---

4 RuF3 + 3 Pu -> 4 Ru + 3 PuF4   -30.60 ± 0.4 eV
3 P2S5 + 10 Ho -> 6 P + 5 Ho2S3   -55.64 ± 1.1 eV
3 SnF2 + 2 Pr -> 3 Sn + 2 PrF3   -14.02 ± 0.2 eV
Bi2Se3 + 2 Tb -> 2 Bi + Tb2Se3   -9.30 ± 0.3 eV